Relaxed crystal structures (calculated, ±0.05 eV per atom)

W2Ir3B5
Space group Imm2 (No. 44), 20 atoms in the conventional cell
Cell: a = 2.869 Å, b = 15.701 Å, c = 4.674 Å
B ×4 at 0.5000 0.7792 0.1990
B ×4 at 0.5000 0.7787 0.8018
B ×2 at 0.5000 0.5000 0.3455
Ir ×2 at 0.0000 0.5000 0.9995
Ir ×4 at 0.0000 0.5943 0.5008
W ×4 at 0.0000 0.8491 0.5004
Volume 105.3 Å³ per formula unit, formation energy -3.15 eV per formula unit

YIr4B4
Space group P4_2/n (No. 86), 18 atoms in the conventional cell, origin choice 2
Cell: a = 7.560 Å, c = 3.953 Å
Y ×2 at 0.7500 0.7500 0.2500
B ×8 at 0.5274 0.0928 0.1393
Ir ×8 at 0.9085 0.1402 0.1374
Volume 113.0 Å³ per formula unit, formation energy -4.60 eV per formula unit

YIr2B2
Space group Fddd (No. 70), 40 atoms in the conventional cell, origin choice 2
Cell: a = 5.692 Å, b = 9.238 Å, c = 10.924 Å
Y ×8 at 0.1250 0.1250 0.1250
B ×16 at 0.1250 0.4440 0.1250
Ir ×16 at 0.1250 0.1250 0.7509
Volume 71.8 Å³ per formula unit, formation energy -3.55 eV per formula unit

YIr3B2
Space group P6/mmm (No. 191), 6 atoms in the conventional cell
Cell: a = 5.420 Å, c = 3.115 Å
Y ×1 at 0.0000 0.0000 0.0000
B ×2 at 0.3333 0.6667 0.0000
Ir ×3 at 0.5000 0.5000 0.5000
Volume 79.3 Å³ per formula unit, formation energy -3.93 eV per formula unit

YbIr3B2
Space group P6/mmm (No. 191), 6 atoms in the conventional cell
Cell: a = 5.536 Å, c = 2.954 Å
Yb ×1 at 0.0000 0.0000 0.5000
B ×2 at 0.3333 0.6667 0.5000
Ir ×3 at 0.5000 0.5000 0.0000
Volume 78.4 Å³ per formula unit, formation energy -3.24 eV per formula unit

Ir2Zn2B
Space group Cmcm (No. 63), 60 atoms in the conventional cell
Cell: a = 2.812 Å, b = 26.492 Å, c = 10.161 Å
Zn ×8 at 0.5000 0.9111 0.6195
Zn ×8 at 0.5000 0.7615 0.1109
Zn ×4 at 0.5000 0.0000 0.5000
Zn ×4 at 0.0000 0.6813 0.2500
B ×8 at 0.5000 0.8614 0.1053
B ×4 at 0.0000 0.5408 0.7500
Ir ×8 at 0.5000 0.6690 0.0314
Ir ×4 at 0.0000 0.9805 0.7500
Ir ×4 at 0.5000 0.6708 0.7500
Ir ×8 at 0.0000 0.9252 0.1090
Volume 63.1 Å³ per formula unit, formation energy -1.47 eV per formula unit

Ir7Zn5B3
Space group Pmma (No. 51), 30 atoms in the conventional cell
Cell: a = 11.124 Å, b = 2.846 Å, c = 11.736 Å
Zn ×2 at 0.7500 0.5000 0.6906
Zn ×4 at 0.4510 0.5000 0.6349
Zn ×4 at 0.3685 0.5000 0.8468
B ×2 at 0.7500 0.5000 0.4637
B ×4 at 0.8831 0.5000 0.9063
Ir ×2 at 0.0000 0.0000 0.0000
Ir ×2 at 0.7500 0.0000 0.3198
Ir ×2 at 0.7500 0.0000 0.9732
Ir ×4 at 0.8752 0.0000 0.5386
Ir ×4 at 0.9215 0.0000 0.7778
Volume 185.8 Å³ per formula unit, formation energy -4.13 eV per formula unit

Ir4ZnB3
Space group Pmmm (No. 47), 16 atoms in the conventional cell
Cell: a = 2.789 Å, b = 2.821 Å, c = 23.149 Å
Zn ×1 at 0.5000 0.0000 0.5000
Zn ×1 at 0.0000 0.0000 0.0000
B ×2 at 0.5000 0.0000 0.3776
B ×2 at 0.0000 0.0000 0.1219
B ×2 at 0.0000 0.5000 0.2400
Ir ×2 at 0.5000 0.5000 0.9160
Ir ×2 at 0.5000 0.0000 0.1967
Ir ×2 at 0.0000 0.0000 0.6923
Ir ×2 at 0.0000 0.5000 0.4179
Volume 91.1 Å³ per formula unit, formation energy -1.73 eV per formula unit

Relaxed crystal structures (±5 kJ/mol per atom)

### Ir7Zn5B3
Space group Pm (No. 6), 30 atoms in the conventional cell
Cell: a = 10.847 Å, b = 2.836 Å, c = 12.427 Å, β = 92.38 °
Zn ×1 at 0.9511 0.0000 0.1452
Zn ×1 at 0.5519 0.0000 0.1444
Zn ×1 at 0.3783 0.0000 0.6416
Zn ×1 at 0.1576 0.0000 0.6360
Zn ×1 at 0.0537 0.0000 0.8048
Zn ×1 at 0.4691 0.0000 0.8662
Zn ×1 at 0.7488 0.0000 0.0449
Zn ×1 at 0.8506 0.0000 0.3746
Zn ×1 at 0.6131 0.0000 0.3457
Zn ×1 at 0.1917 0.0000 0.9613
B ×1 at 0.8613 0.0000 0.6023
B ×1 at 0.3566 0.0000 0.3918
B ×1 at 0.3042 0.0000 0.1418
B ×1 at 0.0869 0.0000 0.4251
B ×1 at 0.5964 0.0000 0.5787
B ×1 at 0.8321 0.0000 0.8693
Ir ×1 at 0.6859 0.5000 0.8823
Ir ×1 at 0.8669 0.5000 0.7323
Ir ×1 at 0.9497 0.5000 0.9604
Ir ×1 at 0.2340 0.5000 0.4654
Ir ×1 at 0.2662 0.5000 0.7960
Ir ×1 at 0.3890 0.5000 0.0325
Ir ×1 at 0.5676 0.5000 0.6986
Ir ×1 at 0.0351 0.5000 0.3101
Ir ×1 at 0.3840 0.5000 0.2635
Ir ×1 at 0.9901 0.5000 0.5338
Ir ×1 at 0.7350 0.5000 0.5260
Ir ×1 at 0.7505 0.5000 0.2161
Ir ×1 at 0.1578 0.5000 0.1327
Ir ×1 at 0.4848 0.5000 0.4766
Volume 191.0 Å³ per formula unit, formation energy -237 kJ/mol

### Ir11Zn6B6
Space group Pmmm (No. 47), 23 atoms in the conventional cell
Cell: a = 2.860 Å, b = 8.559 Å, c = 11.336 Å
Zn ×1 at 0.0000 0.5000 0.5000
Zn ×1 at 0.0000 0.0000 0.0000
Zn ×2 at 0.0000 0.1481 0.5000
Zn ×2 at 0.0000 0.5000 0.2063
B ×2 at 0.0000 0.3069 0.0000
B ×4 at 0.0000 0.1836 0.2705
Ir ×1 at 0.5000 0.5000 0.0000
Ir ×2 at 0.5000 0.0000 0.3192
Ir ×4 at 0.5000 0.2107 0.1239
Ir ×4 at 0.5000 0.3279 0.3563
Volume 277.5 Å³ per formula unit, formation energy -569 kJ/mol

### Ir7Zn5B3
Space group P-1 (No. 2), 30 atoms in the conventional cell
Cell: a = 2.848 Å, b = 11.624 Å, c = 11.686 Å, α = 81.52 °, β = 89.31 °, γ = 86.91 °
Zn ×2 at 0.5942 0.2217 0.0825
Zn ×2 at 0.4968 0.5603 0.8668
Zn ×2 at 0.2847 0.0201 0.0991
Zn ×2 at 0.4894 0.5762 0.6551
Zn ×2 at 0.5326 0.0936 0.3137
B ×2 at 0.5668 0.3055 0.8587
B ×2 at 0.4932 0.1189 0.5735
B ×2 at 0.4800 0.6447 0.4220
Ir ×1 at 0.0000 0.0000 0.5000
Ir ×1 at 0.0000 0.5000 0.5000
Ir ×2 at 0.0397 0.2777 0.2515
Ir ×2 at 0.0112 0.2524 0.4934
Ir ×2 at 0.1279 0.1692 0.9052
Ir ×2 at 0.9634 0.6094 0.0425
Ir ×2 at 0.9875 0.0988 0.7072
Ir ×2 at 0.9691 0.6327 0.2814
Volume 191.0 Å³ per formula unit, formation energy -216 kJ/mol